## Relaxed crystal structure (computed, ±1.2 kcal/mol per atom)

### SnCN2
Space group R-3m (No. 166), 12 atoms in the conventional cell
Cell: a = 3.875 Å, c = 14.868 Å
Sn ×3 at 0.0000 0.0000 0.0000; neighbours 6 N at 2.56 Å
C ×3 at 0.6667 0.3333 0.8333; neighbours 2 N at 1.24 Å
N ×6 at 0.6667 0.3333 0.7498; neighbours 1 C at 1.24 Å, 3 Sn at 2.56 Å
Volume 64.5 Å³ per formula unit, formation energy 33 kcal/mol